Crystal structures of Rb2S2O7 (computed, ±1.7 kcal/mol)

a) P-1, 179.3 Å³ per formula unit, relative energy 0.7 kcal/mol; a = 7.527 Å, b = 7.580 Å, c = 12.763 Å, α = 98.8 °, β = 91.9 °, γ = 93.9 °
   Rb: 9 to 10 O at 2.82–3.75 Å
   S: 4 O at 1.43–1.65 Å
   O: 1 to 2 S at 1.43–1.65 Å, 1 to 4 Rb at 2.82–3.75 Å

b) P-1, 198.7 Å³ per formula unit, relative energy 74.1 kcal/mol; a = 6.343 Å, b = 10.406 Å, c = 12.542 Å, α = 104.5 °, β = 97.1 °, γ = 90.4 °
   Rb: 7 to 11 O at 2.80–3.62 Å
   S: 2 to 4 O at 1.44–1.75 Å
   O: 0 to 1 O at 1.20–1.46 Å, 0 to 1 S at 1.44–1.75 Å, 1 to 4 Rb at 2.80–3.62 Å

c) C2/c, 175.5 Å³ per formula unit, relative energy 0.0 kcal/mol; a = 12.508 Å, b = 7.484 Å, c = 7.519 Å, β = 94.1 °
   Rb: 10 O at 2.83–3.74 Å
   S: 4 O at 1.44–1.64 Å
   O: 1 to 2 S at 1.44–1.64 Å, 2 to 3 Rb at 2.83–3.74 Å


Crystal structures of Rb2SbBr6 (±7 meV/atom)

A) I4_1/a, 298.5 Å³ per formula unit, relative energy 0 meV/atom
   Rb: 12 Br at 3.48–4.32 Å
   Sb: 6 Br at 2.55 Å
   Sb: 6 Br at 2.78 Å
   Br: 1 Sb at 2.55 Å, 4 Rb at 3.57–4.32 Å
   Br: 1 Sb at 2.78 Å, 4 Rb at 3.50–3.88 Å
   Br: 1 Sb at 2.56 Å, 4 Rb at 3.89–3.93 Å
   Br: 1 Sb at 2.78 Å, 4 Rb at 3.48–3.53 Å
B) I4_1/amd, 298.4 Å³ per formula unit, relative energy 1 meV/atom
   Rb: 12 Br at 3.54–3.96 Å
   Sb: 6 Br at 2.77 Å
   Sb: 6 Br at 2.55 Å
   Br: 1 Sb at 2.77 Å, 4 Rb at 3.64–3.70 Å
   Br: 1 Sb at 2.55 Å, 4 Rb at 3.78–3.96 Å
   Br: 1 Sb at 2.77 Å, 4 Rb at 3.54 Å
   Br: 1 Sb at 2.55 Å, 4 Rb at 3.96 Å
C) Fm-3m, 291.6 Å³ per formula unit, relative energy 9 meV/atom
   Rb: 12 Br at 3.72 Å
   Sb: 6 Br at 2.66 Å
   Br: 1 Sb at 2.66 Å, 4 Rb at 3.72 Å


Crystal structures of Rb2Tb3AlF16

a) P6_3/mmc, 301.5 Å³ per formula unit, relative energy 1 meV/atom; a = 7.512 Å, c = 12.338 Å
   Rb: 12 F at 3.03–3.37 Å
   Tb: 9 F at 2.21–2.29 Å
   Al: 6 F at 1.79 Å
   F: 1 to 3 Tb at 2.21–2.29 Å, 0 to 2 Rb at 3.03–3.37 Å, 0 to 1 Al at 1.79 Å
b) Cmcm, 302.3 Å³ per formula unit, relative energy 0 meV/atom; a = 7.512 Å, b = 13.043 Å, c = 12.342 Å
   Rb: 12 F at 3.02–3.39 Å
   Tb: 9 F at 2.19–2.36 Å
   Al: 6 F at 1.78 Å
   F: 1 to 3 Tb at 2.19–2.36 Å, 0 to 2 Rb at 3.02–3.39 Å, 0 to 1 Al at 1.78 Å


Crystal structures of Rb2Te

a) P2_1/c, 132.9 Å³ per formula unit, energy above the lowest 4 meV/atom
   Rb: 5 Te at 3.74–4.06 Å, 12 Rb at 4.11–5.46 Å
   Rb: 4 Te at 3.52–3.61 Å, 10 Rb at 4.11–5.46 Å
   Te: 9 Rb at 3.52–4.06 Å
b) Fm-3m, 149.0 Å³ per formula unit, energy above the lowest 0 meV/atom
   Rb: 4 Te at 3.64 Å, 6 Rb at 4.21 Å
   Te: 8 Rb at 3.64 Å
c) Pnma, 133.1 Å³ per formula unit, energy above the lowest 4 meV/atom
   Rb: 5 Te at 3.73–4.06 Å, 12 Rb at 4.13–5.46 Å
   Rb: 4 Te at 3.51–3.61 Å, 10 Rb at 4.11–5.46 Å
   Te: 9 Rb at 3.51–4.06 Å


Crystal structures of Rb2ZnI4 (±5 kJ/mol)

1) P2_1, 294.1 Å³ per formula unit, relative energy 0.0 kJ/mol
   Rb: 9 I at 3.59–4.64 Å
   Rb: 8 I at 3.64–4.53 Å
   Zn: 4 I at 2.60–2.62 Å
   I: 1 Zn at 2.61 Å, 4 Rb at 3.65–3.72 Å
   I: 1 Zn at 2.62 Å, 4 Rb at 3.66–3.76 Å
   I: 1 Zn at 2.62 Å, 5 Rb at 3.69–4.64 Å
   I: 1 Zn at 2.60 Å, 4 Rb at 3.59–4.53 Å
2) P2_1/m, 292.3 Å³ per formula unit, relative energy 0.3 kJ/mol
   Rb: 9 I at 3.58–4.22 Å
   Rb: 8 I at 3.64–4.13 Å
   Zn: 4 I at 2.60–2.63 Å
   I: 1 Zn at 2.63 Å, 5 Rb at 3.69–4.22 Å
   I: 1 Zn at 2.60 Å, 4 Rb at 3.58–4.13 Å
   I: 1 Zn at 2.61 Å, 4 Rb at 3.67–3.75 Å


Crystal structures of Rb3BiBr6 (±1.5 kcal/mol)

a) Fm-3m, 422.5 Å³ per formula unit, relative energy 25.9 kcal/mol
   Rb: 6 to 12 Br at 3.14–4.21 Å
   Bi: 6 Br at 2.81 Å
   Br: 1 Bi at 2.81 Å, 5 Rb at 3.14–4.21 Å
b) Pnma, 363.9 Å³ per formula unit, relative energy 0.0 kcal/mol
   Rb: 8 to 9 Br at 3.26–4.21 Å
   Bi: 6 Br at 2.81–2.88 Å
   Br: 1 Bi at 2.81–2.88 Å, 4 to 5 Rb at 3.26–4.21 Å